## Crystal structures (calculated, machine-learned potential, ±3 kJ/mol per atom)

### LiBr
Space group Fm-3m (No. 225), 8 atoms in the conventional cell
Cell: a = 5.415 Å
Li ×4 at 0.5000 0.0000 0.0000; neighbours 6 Br at 2.71 Å
Br ×4 at 0.0000 0.0000 0.0000; neighbours 6 Li at 2.71 Å
Volume 39.7 Å³ per formula unit, formation energy -345 kJ/mol
Same arrangement of atoms: InTe, CrH, CaTe, EuS

---

### Na4Ti5O12
Space group C2/c (No. 15), 84 atoms in the conventional cell
Cell: a = 8.591 Å, b = 8.678 Å, c = 13.801 Å, β = 105.18 °
Na ×8 at 0.6785 0.1377 0.0798; neighbours 4 O at 2.17–2.25 Å
Na ×4 at 0.5000 0.5000 0.0000; neighbours 6 O at 2.24–2.49 Å
Na ×4 at 0.5000 0.6095 0.7500; neighbours 4 O at 2.15 Å
Ti ×4 at 0.7500 0.7500 0.0000; neighbours 6 O at 1.95–1.98 Å
Ti ×8 at 0.4079 0.2379 0.8359; neighbours 6 O at 1.82–2.15 Å
Ti ×8 at 0.6564 0.9850 0.8343; neighbours 6 O at 1.86–2.14 Å
O ×8 at 0.2670 0.0298 0.0270; neighbours 2 Ti at 1.86–1.95 Å, 2 Na at 2.21–2.24 Å
O ×8 at 0.5361 0.7557 0.0257; neighbours 2 Ti at 1.84–1.96 Å, 2 Na at 2.23–2.26 Å
O ×8 at 0.6850 0.7402 0.8516; neighbours 3 Ti at 1.98–2.14 Å, 1 Na at 2.15 Å
O ×8 at 0.8759 0.9448 0.8188; neighbours 2 Ti at 1.82–1.98 Å, 2 Na at 2.15–2.49 Å
O ×8 at 0.6386 0.2049 0.8221; neighbours 3 Ti at 1.92–2.13 Å, 1 Na at 2.25 Å
O ×8 at 0.4265 0.9928 0.8186; neighbours 3 Ti at 1.93–2.15 Å, 1 Na at 2.17 Å
Volume 248.3 Å³ per formula unit, formation energy -5912 kJ/mol

---

## Crystal structure (±0.03 eV/atom)

### Na2HgAsI6
Space group Fm-3m (No. 225), 40 atoms in the conventional cell
Cell: a = 11.613 Å
Na ×8 at 0.7500 0.2500 0.2500
Hg ×4 at 0.0000 0.0000 0.5000
As ×4 at 0.0000 0.5000 0.5000
I ×24 at 0.7439 0.0000 0.5000
Volume 391.6 Å³ per formula unit, formation energy -0.512 eV/atom